Crystal structures (calculated, ±0.05 eV per atom)

### RbHfAgTe3
Space group P2_1/m (No. 11), 12 atoms in the conventional cell
Cell: a = 8.964 Å, b = 4.176 Å, c = 10.750 Å, β = 111.63 °
Rb ×2 at 0.7448 0.7500 0.7141; neighbours 8 Te at 3.56–4.19 Å, 3 Ag at 4.13–4.28 Å, 4 Rb at 4.18–5.47 Å, 2 Hf at 4.59–4.68 Å
Hf ×2 at 0.6972 0.2500 0.1664; neighbours 6 Te at 2.80–2.95 Å, 2 Ag at 3.32 Å, 2 Hf at 4.18 Å, 2 Rb at 4.59–4.68 Å
Ag ×2 at 0.0729 0.2500 0.6024; neighbours 4 Te at 2.77–2.89 Å, 2 Ag at 2.97 Å, 2 Hf at 3.32 Å, 3 Rb at 4.13–4.28 Å
Te ×2 at 0.7356 0.2500 0.4370; neighbours 1 Hf at 2.80 Å, 3 Ag at 2.83–2.89 Å, 3 Rb at 3.61–4.00 Å
Te ×2 at 0.9028 0.7500 0.1331; neighbours 1 Ag at 2.77 Å, 2 Hf at 2.89 Å, 3 Rb at 3.63–4.19 Å
Te ×2 at 0.4551 0.7500 0.1279; neighbours 3 Hf at 2.93–2.95 Å, 2 Rb at 3.56 Å
Volume 187.0 Å³ per formula unit, formation energy -5.52 eV per formula unit

---

### Ag2HfS3
Space group Cmce (No. 64), 48 atoms in the conventional cell
Cell: a = 11.435 Å, b = 6.626 Å, c = 12.651 Å
Hf ×8 at 0.3377 0.0000 0.5000; neighbours 6 S at 2.54 Å
Ag ×8 at 0.7500 0.9000 0.2500; neighbours 4 S at 2.55–2.73 Å
Ag ×8 at 0.5000 0.0276 0.8195; neighbours 4 S at 2.51–2.62 Å
S ×8 at 0.5000 0.8915 0.6253; neighbours 2 Ag at 2.51–2.62 Å, 2 Hf at 2.54 Å
S ×16 at 0.3268 0.8285 0.8965; neighbours 2 Hf at 2.54 Å, 3 Ag at 2.55–2.73 Å
Volume 119.8 Å³ per formula unit, formation energy -5.66 eV per formula unit

---

### AgHg
Space group P2_13 (No. 198), 8 atoms in the conventional cell
Cell: a = 5.347 Å
Ag ×4 at 0.6489 0.8511 0.1489; neighbours 7 Hg at 2.81–2.90 Å, 6 Ag at 3.29 Å
Hg ×4 at 0.6544 0.6544 0.6544; neighbours 7 Ag at 2.81–2.90 Å
Volume 38.2 Å³ per formula unit, formation energy 0.00 eV per formula unit
Same arrangement of atoms: RuGe, OsSi, HfSb, MnSi

---

### Ag2Hg5
Space group P4/mbm (No. 127), 14 atoms in the conventional cell
Cell: a = 9.835 Å, c = 2.977 Å
Ag ×4 at 0.6834 0.1834 0.5000; neighbours 10 Hg at 2.94–3.03 Å, 2 Ag at 2.98 Å
Hg ×2 at 0.5000 0.0000 0.0000; neighbours 4 Ag at 2.95 Å, 6 Hg at 2.98 Å
Hg ×8 at 0.2028 0.0591 0.0000; neighbours 5 Hg at 2.94–2.98 Å, 4 Ag at 2.94–3.03 Å
Volume 144.0 Å³ per formula unit, formation energy -0.16 eV per formula unit
Same arrangement of atoms: W2Ga5